# Polymorphs of Li2Ni2SnO6 (calculated, machine-learned potential, ±7 kJ/mol)

a) P-1, 110.6 Å³ per formula unit, relative energy 18.3 kJ/mol; a = 6.465 Å, b = 6.739 Å, c = 8.446 Å, α = 71.3 °, β = 72.2 °, γ = 83.2 °
   Li: 5 to 6 O at 1.93–2.36 Å
   Ni: 6 O at 1.84–2.22 Å
   Sn: 6 O at 2.03–2.11 Å
   O: 1 to 3 Ni at 1.84–2.22 Å, 1 to 2 Li at 1.93–2.36 Å, 0 to 2 Sn at 2.03–2.11 Å

b) Cmce, 112.6 Å³ per formula unit, relative energy 0.0 kJ/mol; a = 8.679 Å, b = 5.231 Å, c = 9.920 Å
   Li: 4 O at 1.98–2.04 Å
   Ni: 6 O at 1.89–2.15 Å
   Sn: 6 O at 2.05–2.08 Å
   O: 2 Ni at 1.89–2.15 Å, 0 to 2 Li at 1.98–2.04 Å, 1 Sn at 2.05–2.08 Å